## Crystal structures (computed, ±0.03 eV/atom)

AgMgPdO2
Space group Pmm2 (No. 25), 5 atoms in the conventional cell
Cell: a = 2.795 Å, b = 2.927 Å, c = 8.060 Å
Mg ×1 at 0.5000 0.0000 0.2445; neighbours 4 O at 2.09 Å
Ag ×1 at 0.0000 0.0000 0.5662; neighbours 2 O at 2.32 Å
Pd ×1 at 0.5000 0.5000 0.9567; neighbours 4 O at 1.94–2.28 Å
O ×1 at 0.0000 0.5000 0.1807; neighbours 4 Mg at 2.09 Å, 2 Pd at 2.28 Å
O ×1 at 0.0000 0.5000 0.7901; neighbours 2 Pd at 1.94 Å, 2 Ag at 2.32 Å
Volume 65.9 Å³ per formula unit, formation energy -0.871 eV/atom

Ag4MgRu4O12
Space group P1 (No. 1), 21 atoms in the conventional cell
Cell: a = 7.141 Å, b = 7.146 Å, c = 7.149 Å, α = 60.21 °, β = 60.12 °, γ = 60.07 °
Mg ×1 at 0.7783 0.7696 0.7653; neighbours 6 O at 2.01–2.51 Å
Ag ×1 at 0.0374 0.4301 0.0358; neighbours 6 O at 2.47–2.67 Å
Ag ×1 at 0.0232 0.0238 0.0244; neighbours 6 O at 2.53–2.65 Å
Ag ×1 at 0.4356 0.0340 0.0337; neighbours 6 O at 2.46–2.67 Å
Ag ×1 at 0.0386 0.0373 0.4278; neighbours 6 O at 2.46–2.66 Å
Ru ×1 at 0.4973 0.4977 0.0115; neighbours 6 O at 1.89–2.00 Å
Ru ×1 at 0.5022 0.5035 0.5044; neighbours 6 O at 1.91–1.99 Å
Ru ×1 at 0.0100 0.4974 0.4978; neighbours 6 O at 1.89–2.00 Å
Ru ×1 at 0.4973 0.0109 0.4980; neighbours 6 O at 1.89–2.01 Å
O ×1 at 0.5837 0.1732 0.5796; neighbours 2 Ru at 1.95–1.97 Å, 1 Mg at 2.46 Å, 2 Ag at 2.66 Å
O ×1 at 0.4346 0.4365 0.8207; neighbours 2 Ru at 1.91 Å, 2 Ag at 2.47–2.50 Å
O ×1 at 0.8298 0.4424 0.8310; neighbours 2 Ru at 1.99 Å, 1 Mg at 2.01 Å, 2 Ag at 2.50–2.54 Å
O ×1 at 0.5686 0.1793 0.1797; neighbours 2 Ru at 1.90 Å, 2 Ag at 2.47–2.65 Å
O ×1 at 0.1807 0.1811 0.5785; neighbours 2 Ru at 1.89 Å, 2 Ag at 2.54–2.61 Å
O ×1 at 0.1679 0.5863 0.5849; neighbours 2 Ru at 1.97–1.99 Å, 1 Mg at 2.36 Å, 2 Ag at 2.64 Å
O ×1 at 0.8235 0.4317 0.4329; neighbours 2 Ru at 1.91 Å, 2 Ag at 2.46 Å
O ×1 at 0.4478 0.8306 0.8311; neighbours 2 Ru at 2.00 Å, 1 Mg at 2.01 Å, 2 Ag at 2.46–2.56 Å
O ×1 at 0.8297 0.8302 0.4400; neighbours 2 Ru at 1.99 Å, 1 Mg at 2.01 Å, 2 Ag at 2.52 Å
O ×1 at 0.1799 0.5752 0.1807; neighbours 2 Ru at 1.89 Å, 2 Ag at 2.52–2.62 Å
O ×1 at 0.5805 0.5779 0.1765; neighbours 2 Ru at 1.94–1.96 Å, 1 Mg at 2.51 Å, 2 Ag at 2.67 Å
O ×1 at 0.4329 0.8216 0.4360; neighbours 2 Ru at 1.91 Å, 2 Ag at 2.46–2.49 Å
Volume 258.7 Å³ per formula unit, formation energy -0.757 eV/atom

Ag4MgRu4O12
Space group F-43m (No. 216), 84 atoms in the conventional cell
Cell: a = 10.286 Å
Mg ×4 at 0.2500 0.2500 0.2500; neighbours 6 O at 2.05 Å
Ag ×16 at 0.6437 0.3563 0.3563; neighbours 6 O at 2.53–2.69 Å
Ru ×16 at 0.8836 0.8836 0.1164; neighbours 6 O at 1.87–2.06 Å
O ×24 at 0.0507 0.2500 0.2500; neighbours 1 Mg at 2.05 Å, 2 Ru at 2.06 Å, 2 Ag at 2.53 Å
O ×24 at 0.0000 0.0000 0.1925; neighbours 2 Ru at 1.87 Å, 2 Ag at 2.69 Å
Volume 272.1 Å³ per formula unit, formation energy -0.673 eV/atom

Ag2MgSb2O6
Space group P1 (No. 1), 11 atoms in the conventional cell
Cell: a = 5.290 Å, b = 5.500 Å, c = 6.208 Å, α = 78.55 °, β = 68.99 °, γ = 67.15 °
Mg ×1 at 0.1069 0.9423 0.1391; neighbours 5 O at 2.01–2.08 Å
Ag ×1 at 0.1723 0.2057 0.5125; neighbours 4 O at 2.31–2.63 Å
Ag ×1 at 0.6945 0.9473 0.6295; neighbours 2 O at 2.08–2.11 Å
Sb ×1 at 0.6622 0.5008 0.1512; neighbours 6 O at 1.92–2.05 Å
Sb ×1 at 0.3080 0.4656 0.8461; neighbours 4 O at 1.99–2.17 Å
O ×1 at 0.8257 0.2184 0.3620; neighbours 1 Sb at 1.96 Å, 1 Mg at 2.01 Å, 2 Ag at 2.11–2.31 Å
O ×1 at 0.4903 0.7309 0.9029; neighbours 2 Sb at 2.04–2.17 Å, 1 Mg at 2.08 Å, 1 Ag at 2.08 Å
O ×1 at 0.9440 0.6972 0.0655; neighbours 2 Sb at 2.02 Å, 1 Mg at 2.05 Å
O ×1 at 0.0136 0.2667 0.9143; neighbours 1 Mg at 2.05 Å, 2 Sb at 2.05–2.11 Å, 1 Ag at 2.38 Å
O ×1 at 0.4447 0.2870 0.1165; neighbours 2 Sb at 1.99–2.02 Å, 1 Ag at 2.42 Å
O ×1 at 0.3379 0.7379 0.3604; neighbours 1 Sb at 1.92 Å, 1 Mg at 2.04 Å, 1 Ag at 2.63 Å
Volume 155.0 Å³ per formula unit, formation energy -1.391 eV/atom

Ag2MgSb2O6
Space group P1 (No. 1), 11 atoms in the conventional cell
Cell: a = 5.533 Å, b = 5.636 Å, c = 6.442 Å, α = 79.32 °, β = 75.39 °, γ = 60.83 °
Mg ×1 at 0.5470 0.4762 0.5109; neighbours 6 O at 2.04–2.33 Å
Ag ×1 at 0.0470 0.4230 0.0031; neighbours 2 O at 2.06 Å
Ag ×1 at 0.4429 0.8298 0.0037; neighbours 2 O at 2.09–2.11 Å
Sb ×1 at 0.2162 0.1440 0.5060; neighbours 6 O at 1.95–2.07 Å
Sb ×1 at 0.8747 0.8472 0.4555; neighbours 4 O at 2.06–2.43 Å
O ×1 at 0.5134 0.8254 0.6672; neighbours 2 Sb at 2.07–2.16 Å, 1 Ag at 2.11 Å, 1 Mg at 2.28 Å
O ×1 at 0.9387 0.4021 0.3336; neighbours 1 Sb at 1.95 Å, 1 Mg at 2.05 Å, 1 Ag at 2.06 Å
O ×1 at 0.3345 0.8312 0.3380; neighbours 2 Sb at 1.98–2.43 Å, 1 Mg at 2.04 Å, 1 Ag at 2.09 Å
O ×1 at 0.8859 0.0812 0.6606; neighbours 2 Sb at 2.01–2.06 Å, 1 Mg at 2.33 Å
O ×1 at 0.1594 0.4390 0.6718; neighbours 1 Sb at 2.00 Å, 1 Ag at 2.06 Å, 1 Mg at 2.23 Å
O ×1 at 0.5404 0.2010 0.3496; neighbours 2 Sb at 1.97–2.10 Å, 1 Mg at 2.04 Å
Volume 169.3 Å³ per formula unit, formation energy -1.364 eV/atom

AgMg2SbO6
Space group P2_1/m (No. 11), 20 atoms in the conventional cell
Cell: a = 5.400 Å, b = 7.417 Å, c = 5.554 Å, β = 99.67 °
Mg ×2 at 0.9726 0.7500 0.9317; neighbours 8 O at 2.09–2.56 Å
Mg ×2 at 0.4467 0.7500 0.4753; neighbours 4 O at 1.99–2.11 Å
Ag ×2 at 0.0000 0.5000 0.5000; neighbours 6 O at 1.97–2.57 Å
Sb ×2 at 0.5000 0.5000 0.0000; neighbours 6 O at 1.91–2.06 Å
O ×4 at 0.1511 0.4423 0.8395; neighbours 1 Ag at 1.97 Å, 1 Sb at 1.99 Å, 2 Mg at 2.09–2.56 Å
O ×4 at 0.3775 0.0720 0.2884; neighbours 1 Sb at 1.91 Å, 2 Mg at 1.99–2.46 Å, 1 Ag at 2.57 Å
O ×2 at 0.6223 0.2500 0.9095; neighbours 2 Sb at 2.06 Å, 2 Mg at 2.11–2.22 Å
O ×2 at 0.1119 0.7500 0.5966; neighbours 2 Ag at 2.00 Å, 2 Mg at 2.03–2.12 Å
Volume 109.6 Å³ per formula unit, formation energy -1.727 eV/atom

Ag2MgSc2O6
Space group P1 (No. 1), 11 atoms in the conventional cell
Cell: a = 3.435 Å, b = 6.489 Å, c = 6.637 Å, α = 76.55 °, β = 84.10 °, γ = 83.90 °
Mg ×1 at 0.5239 0.2210 0.2356; neighbours 4 O at 1.84–1.99 Å
Sc ×1 at 0.0074 0.5203 0.9642; neighbours 6 O at 1.98–2.33 Å
Sc ×1 at 0.9974 0.9752 0.5581; neighbours 6 O at 1.88–2.77 Å
Ag ×1 at 0.5148 0.5144 0.4950; neighbours 4 O at 1.99–2.04 Å
Ag ×1 at 0.4074 0.9414 0.0118; neighbours 4 O at 2.23–2.60 Å
O ×1 at 0.5494 0.4684 0.7997; neighbours 1 Ag at 1.99 Å, 2 Sc at 2.10 Å
O ×1 at 0.4758 0.1972 0.5339; neighbours 1 Mg at 1.94 Å, 1 Ag at 2.03 Å, 2 Sc at 2.17–2.27 Å
O ×1 at 0.0474 0.1918 0.1452; neighbours 2 Mg at 1.84 Å, 2 Sc at 2.19–2.77 Å, 1 Ag at 2.23 Å
O ×1 at 0.9523 0.8294 0.8390; neighbours 2 Sc at 1.88–1.98 Å, 2 Ag at 2.24–2.30 Å
O ×1 at 0.4827 0.5373 0.1847; neighbours 1 Mg at 1.99 Å, 2 Ag at 2.04–2.60 Å, 2 Sc at 2.21–2.33 Å
O ×1 at 0.5414 0.8297 0.4551; neighbours 1 Ag at 2.01 Å, 2 Sc at 2.12–2.16 Å
Volume 142.6 Å³ per formula unit, formation energy -2.144 eV/atom

Ag2Mg3Si3O12
Space group Ia-3d (No. 230), 160 atoms in the conventional cell
Cell: a = 11.805 Å
Mg ×24 at 0.6250 0.5000 0.7500; neighbours 8 O at 2.26–2.32 Å
Si ×24 at 0.7500 0.1250 0.0000; neighbours 4 O at 1.64 Å
Ag ×16 at 0.7500 0.2500 0.2500; neighbours 6 O at 2.09 Å
O ×96 at 0.8368 0.5349 0.0602; neighbours 1 Si at 1.64 Å, 1 Ag at 2.09 Å, 2 Mg at 2.26–2.32 Å
Volume 205.6 Å³ per formula unit, formation energy -2.160 eV/atom